# Crystal structures (computed, ±0.03 eV/atom)

### Na2ZnNbP3O12
Space group Cc (No. 9), 76 atoms in the conventional cell
Cell: a = 15.132 Å, b = 8.719 Å, c = 8.788 Å, β = 124.43 °
Na ×4 at 0.9887 0.1065 0.2430; neighbours 8 O at 2.32–2.73 Å
Na ×4 at 0.2479 0.2453 0.5298; neighbours 6 O at 2.32–2.86 Å
Nb ×4 at 0.1047 0.2561 0.0603; neighbours 6 O at 1.89–2.06 Å
Zn ×4 at 0.8990 0.7481 0.9447; neighbours 6 O at 1.94–2.15 Å
P ×4 at 0.1423 0.8960 0.2336; neighbours 4 O at 1.48–1.60 Å
P ×4 at 0.8574 0.8922 0.2573; neighbours 4 O at 1.49–1.58 Å
P ×4 at 0.9981 0.4551 0.2385; neighbours 4 O at 1.47–1.60 Å
O ×4 at 0.0486 0.8455 0.0485; neighbours 1 P at 1.50 Å, 1 Zn at 2.08 Å, 1 Na at 2.34 Å
O ×4 at 0.8792 0.8659 0.1142; neighbours 1 P at 1.49 Å, 1 Zn at 1.97 Å, 1 Na at 2.51 Å
O ×4 at 0.9481 0.5535 0.0739; neighbours 1 P at 1.47 Å, 1 Zn at 1.94 Å
O ×4 at 0.9539 0.1756 0.9456; neighbours 1 P at 1.58 Å, 1 Nb at 2.03 Å, 1 Na at 2.43 Å
O ×4 at 0.1207 0.1433 0.8884; neighbours 1 P at 1.60 Å, 1 Nb at 1.93 Å, 1 Na at 2.73 Å
O ×4 at 0.0610 0.4383 0.9184; neighbours 1 P at 1.60 Å, 1 Nb at 1.89 Å
O ×4 at 0.8409 0.9396 0.7690; neighbours 1 P at 1.50 Å, 1 Zn at 2.10 Å, 2 Na at 2.41–2.43 Å
O ×4 at 0.2453 0.1692 0.7807; neighbours 1 P at 1.48 Å, 1 Zn at 2.04 Å, 1 Na at 2.32 Å
O ×4 at 0.9229 0.6531 0.7442; neighbours 1 P at 1.50 Å, 1 Zn at 2.15 Å, 2 Na at 2.32–2.36 Å
O ×4 at 0.1451 0.0757 0.2396; neighbours 1 P at 1.57 Å, 1 Nb at 2.06 Å, 2 Na at 2.40–2.57 Å
O ×4 at 0.7564 0.8032 0.2177; neighbours 1 P at 1.57 Å, 1 Nb at 1.94 Å, 1 Na at 2.86 Å
O ×4 at 0.0898 0.3565 0.2527; neighbours 1 P at 1.58 Å, 1 Nb at 2.03 Å, 2 Na at 2.45–2.64 Å
Volume 239.1 Å³ per formula unit, formation energy -2.520 eV/atom

### Na12Zn5NbP9O36
Space group P3c1 (No. 158), 126 atoms in the conventional cell
Cell: a = 8.948 Å, c = 21.264 Å
Na ×6 at 0.6323 0.9978 0.2509; neighbours 8 O at 2.40–3.05 Å
Na ×6 at 0.2921 0.3339 0.5861; neighbours 6 O at 2.37–2.50 Å
Na ×6 at 0.9856 0.6791 0.9005; neighbours 6 O at 2.26–2.68 Å
Na ×2 at 0.0000 0.0000 0.4973; neighbours 6 O at 2.39–2.41 Å
Na ×2 at 0.6667 0.3333 0.8285; neighbours 6 O at 2.29–2.53 Å
Na ×2 at 0.3333 0.6667 0.1670; neighbours 6 O at 2.33–2.39 Å
Nb ×2 at 0.6667 0.3333 0.9837; neighbours 6 O at 1.90–2.02 Å
Zn ×2 at 0.0000 0.0000 0.3442; neighbours 6 O at 1.96–2.23 Å
Zn ×2 at 0.0000 0.0000 0.6526; neighbours 6 O at 1.99–2.30 Å
Zn ×2 at 0.6667 0.3333 0.6890; neighbours 6 O at 2.03–2.14 Å
Zn ×2 at 0.3333 0.6667 0.0169; neighbours 6 O at 2.03–2.17 Å
Zn ×2 at 0.3333 0.6667 0.3132; neighbours 6 O at 2.11 Å
P ×6 at 0.2966 0.9950 0.2479; neighbours 4 O at 1.53–1.54 Å
P ×6 at 0.9658 0.3357 0.5879; neighbours 4 O at 1.50–1.61 Å
P ×6 at 0.6310 0.6641 0.9190; neighbours 4 O at 1.52–1.60 Å
O ×6 at 0.1932 0.9875 0.3060; neighbours 1 P at 1.53 Å, 1 Zn at 1.96 Å, 2 Na at 2.26–2.98 Å
O ×6 at 0.7870 0.9863 0.6875; neighbours 1 P at 1.53 Å, 1 Zn at 1.99 Å, 2 Na at 2.37–3.05 Å
O ×6 at 0.8744 0.3429 0.6462; neighbours 1 P at 1.50 Å, 1 Zn at 2.03 Å, 1 Na at 2.46 Å
O ×6 at 0.4887 0.3410 0.0300; neighbours 1 P at 1.61 Å, 1 Nb at 1.90 Å
O ×6 at 0.5444 0.6737 0.9789; neighbours 1 P at 1.52 Å, 1 Zn at 2.03 Å, 1 Na at 2.48 Å
O ×6 at 0.1105 0.6276 0.3614; neighbours 1 P at 1.52 Å, 1 Zn at 2.11 Å, 2 Na at 2.55–2.64 Å
O ×6 at 0.0109 0.8215 0.4146; neighbours 1 P at 1.52 Å, 1 Zn at 2.23 Å, 3 Na at 2.41–2.48 Å
O ×6 at 0.9704 0.1700 0.5780; neighbours 1 P at 1.52 Å, 1 Zn at 2.30 Å, 3 Na at 2.39–2.50 Å
O ×6 at 0.6895 0.1621 0.7533; neighbours 1 P at 1.54 Å, 1 Zn at 2.14 Å, 3 Na at 2.29–2.51 Å
O ×6 at 0.6605 0.5026 0.9226; neighbours 1 P at 1.60 Å, 1 Nb at 2.02 Å, 3 Na at 2.53–2.68 Å
O ×6 at 0.3515 0.4951 0.0844; neighbours 1 P at 1.52 Å, 1 Zn at 2.17 Å, 3 Na at 2.39–2.49 Å
O ×6 at 0.3227 0.8380 0.2473; neighbours 1 P at 1.54 Å, 1 Zn at 2.11 Å, 3 Na at 2.33–2.51 Å
Volume 737.2 Å³ per formula unit, formation energy -2.468 eV/atom
Same arrangement of atoms: Na12Zn5TaP9O36

### Na7Zn3NbP6O24
Space group P1 (No. 1), 123 atoms in the conventional cell
Cell: a = 8.874 Å, b = 8.881 Å, c = 21.393 Å, α = 89.57 °, β = 89.87 °, γ = 60.08 °
Na: neighbours 6 to 8 O at 2.24–3.03 Å
Nb: neighbours 6 O at 1.88–2.06 Å
Zn: neighbours 6 O at 1.95–2.33 Å
P: neighbours 4 O at 1.49–1.62 Å
O: neighbours 1 P at 1.49–1.62 Å, 0 to 1 Zn at 1.95–2.33 Å, 0 to 3 Na at 2.24–3.03 Å, 0 to 1 Nb at 1.88–2.06 Å
Volume 487.1 Å³ per formula unit, formation energy -2.482 eV/atom

### NaZrNbP3O12
Space group R3c (No. 161), 108 atoms in the conventional cell
Cell: a = 8.799 Å, c = 22.161 Å
Na ×6 at 0.3333 0.6667 0.1644; neighbours 6 O at 2.43–2.52 Å
Zr ×6 at 0.3333 0.6667 0.3105; neighbours 6 O at 2.03–2.09 Å
Nb ×6 at 0.3333 0.6667 0.0212; neighbours 6 O at 2.01–2.06 Å
P ×18 at 0.7096 0.0035 0.2502; neighbours 4 O at 1.52 Å
O ×18 at 0.1421 0.5014 0.0808; neighbours 1 P at 1.53 Å, 1 Nb at 2.06 Å, 1 Na at 2.43 Å
O ×18 at 0.5271 0.8408 0.2515; neighbours 1 P at 1.53 Å, 1 Zr at 2.09 Å, 1 Na at 2.52 Å
O ×18 at 0.8118 0.0148 0.3076; neighbours 1 P at 1.53 Å, 1 Nb at 2.01 Å
O ×18 at 0.8538 0.3242 0.0278; neighbours 1 P at 1.52 Å, 1 Zr at 2.03 Å
Volume 247.6 Å³ per formula unit, formation energy -2.827 eV/atom
Same arrangement of atoms: MnFeTiP3O12, CaCrTiP3O12, NaScTaP3O12, ZnCrTiP3O12

### NaZr3NbP6O24
Space group P3 (No. 143), 105 atoms in the conventional cell
Cell: a = 8.783 Å, c = 22.470 Å
Na ×1 at 0.0000 0.0000 0.0008; neighbours 6 O at 2.52–2.54 Å
Na ×1 at 0.6667 0.3333 0.8331; neighbours 6 O at 2.50–2.57 Å
Na ×1 at 0.6667 0.3333 0.3336; neighbours 6 O at 2.52 Å
Zr ×1 at 0.0000 0.0000 0.3631; neighbours 6 O at 2.05–2.07 Å
Zr ×1 at 0.0000 0.0000 0.8580; neighbours 6 O at 2.04–2.07 Å
Zr ×1 at 0.6667 0.3333 0.6864; neighbours 6 O at 2.06 Å
Zr ×1 at 0.6667 0.3333 0.1887; neighbours 6 O at 2.03–2.09 Å
Zr ×1 at 0.6667 0.3333 0.9777; neighbours 6 O at 2.07 Å
Zr ×1 at 0.6667 0.3333 0.4789; neighbours 6 O at 2.06 Å
Zr ×1 at 0.3333 0.6667 0.0248; neighbours 6 O at 2.05 Å
Zr ×1 at 0.3333 0.6667 0.3039; neighbours 6 O at 2.05–2.07 Å
Zr ×1 at 0.3333 0.6667 0.8070; neighbours 6 O at 2.06 Å
Nb ×1 at 0.0000 0.0000 0.6452; neighbours 6 O at 1.95 Å
Nb ×1 at 0.0000 0.0000 0.1473; neighbours 6 O at 1.93–1.99 Å
Nb ×1 at 0.3333 0.6667 0.5211; neighbours 6 O at 1.94–1.96 Å
P ×3 at 0.2868 0.0073 0.2526; neighbours 4 O at 1.51–1.56 Å
P ×3 at 0.2888 0.2833 0.7505; neighbours 4 O at 1.51–1.55 Å
P ×3 at 0.9598 0.3332 0.5828; neighbours 4 O at 1.52–1.54 Å
P ×3 at 0.9521 0.6284 0.0836; neighbours 4 O at 1.51–1.55 Å
P ×3 at 0.6203 0.6643 0.9162; neighbours 4 O at 1.52–1.54 Å
P ×3 at 0.6106 0.9533 0.4146; neighbours 4 O at 1.51–1.55 Å
O ×3 at 0.2027 0.0365 0.3068; neighbours 1 P at 1.51 Å, 1 Zr at 2.07 Å
O ×3 at 0.2028 0.1757 0.8059; neighbours 1 P at 1.52 Å, 1 Zr at 2.04 Å
O ×3 at 0.8147 0.9905 0.6954; neighbours 1 P at 1.55 Å, 1 Nb at 1.95 Å
O ×3 at 0.8204 0.8180 0.1959; neighbours 1 P at 1.56 Å, 1 Nb at 1.93 Å
O ×3 at 0.8800 0.3724 0.6363; neighbours 1 P at 1.52 Å, 1 Zr at 2.06 Å
O ×3 at 0.8621 0.5226 0.1390; neighbours 1 P at 1.52 Å, 1 Zr at 2.03 Å
O ×3 at 0.4533 0.2894 0.0290; neighbours 1 P at 1.53 Å, 1 Zr at 2.07 Å
O ×3 at 0.4545 0.1561 0.5286; neighbours 1 P at 1.52 Å, 1 Zr at 2.06 Å
O ×3 at 0.5282 0.6756 0.9718; neighbours 1 P at 1.52 Å, 1 Zr at 2.05 Å
O ×3 at 0.5123 0.8475 0.4707; neighbours 1 P at 1.55 Å, 1 Nb at 1.94 Å
O ×3 at 0.1293 0.6285 0.3599; neighbours 1 P at 1.51 Å, 1 Zr at 2.07 Å
O ×3 at 0.1361 0.4802 0.8600; neighbours 1 P at 1.52 Å, 1 Zr at 2.06 Å
O ×3 at 0.0433 0.8281 0.4119; neighbours 1 P at 1.52 Å, 1 Zr at 2.05 Å
O ×3 at 0.0218 0.1949 0.9153; neighbours 1 P at 1.54 Å, 1 Zr at 2.07 Å, 1 Na at 2.52 Å
O ×3 at 0.9804 0.1724 0.5952; neighbours 1 P at 1.54 Å, 1 Nb at 1.96 Å
O ×3 at 0.9791 0.8160 0.0911; neighbours 1 P at 1.55 Å, 1 Nb at 1.99 Å, 1 Na at 2.54 Å
O ×3 at 0.7011 0.1702 0.7441; neighbours 1 P at 1.53 Å, 1 Zr at 2.06 Å, 1 Na at 2.57 Å
O ×3 at 0.6857 0.5256 0.2476; neighbours 1 P at 1.52 Å, 1 Zr at 2.09 Å, 1 Na at 2.52 Å
O ×3 at 0.6369 0.4985 0.9184; neighbours 1 P at 1.53 Å, 1 Zr at 2.08 Å, 1 Na at 2.50 Å
O ×3 at 0.6411 0.1397 0.4205; neighbours 1 P at 1.53 Å, 1 Zr at 2.07 Å, 1 Na at 2.52 Å
O ×3 at 0.3553 0.4855 0.0764; neighbours 1 P at 1.51 Å, 1 Zr at 2.06 Å
O ×3 at 0.3445 0.8553 0.5709; neighbours 1 P at 1.54 Å, 1 Nb at 1.96 Å
O ×3 at 0.2846 0.8339 0.2547; neighbours 1 P at 1.51 Å, 1 Zr at 2.05 Å
O ×3 at 0.3056 0.4627 0.7535; neighbours 1 P at 1.51 Å, 1 Zr at 2.07 Å
Volume 500.4 Å³ per formula unit, formation energy -2.952 eV/atom
Same arrangement of atoms: NaTi3NbP6O24, NaSn3NbP6O24, NaTaGe3P6O24, NaNbGe3P6O24

### NaSrPrNbO6
Space group F-43m (No. 216), 40 atoms in the conventional cell
Cell: a = 8.304 Å
Na ×4 at 0.7500 0.2500 0.2500; neighbours 12 O at 2.94 Å
Sr ×4 at 0.2500 0.2500 0.2500; neighbours 12 O at 2.94 Å
Pr ×4 at 0.5000 0.5000 0.5000; neighbours 6 O at 2.18 Å
Nb ×4 at 0.0000 0.5000 0.5000; neighbours 6 O at 1.97 Å
O ×24 at 0.2375 0.5000 0.5000; neighbours 1 Nb at 1.97 Å, 1 Pr at 2.18 Å, 2 Sr at 2.94 Å, 2 Na at 2.94 Å
Volume 143.2 Å³ per formula unit, formation energy -2.909 eV/atom
Same arrangement of atoms: SrEuCrSnO6, KNdHfTiO6, KCaBiHfO6, BaCaNdBiO6